Relaxed crystal structures (calculated, ±1.2 kcal/mol per atom)

Nb5Ga3
Space group I4/mcm (No. 140), 32 atoms in the conventional cell
Cell: a = 10.293 Å, c = 5.046 Å
Nb ×4 at 0.5000 0.0000 0.7500
Nb ×16 at 0.7788 0.0758 0.0000
Ga ×4 at 0.0000 0.0000 0.7500
Ga ×8 at 0.3347 0.1653 0.0000
Volume 133.6 Å³ per formula unit, formation energy -76 kcal/mol
Same arrangement of atoms: Re5Si3, Ca5Pt3, Ce5Sn3, Sm5Tl3

Sr2LaSbO6
Space group Fm-3m (No. 225), 40 atoms in the conventional cell
Cell: a = 8.526 Å
Sr ×8 at 0.7500 0.2500 0.7500
La ×4 at 0.0000 0.0000 0.5000
Sb ×4 at 0.0000 0.5000 0.5000
O ×24 at 0.7300 0.0000 0.5000
Volume 154.9 Å³ per formula unit, formation energy -652 kcal/mol
Same arrangement of atoms: Rb2HgYBr6, Cs2AgCoF6, Cs2AgTaBr6, Cs2InAsBr6